Relaxed crystal structure (calculated, machine-learned potential, ±0.7 kcal/mol per atom)

LiMnF3
Space group P-1 (No. 2), 40 atoms in the conventional cell
Cell: a = 7.956 Å, b = 7.997 Å, c = 8.002 Å, α = 85.24 °, β = 69.46 °, γ = 64.04 °
Li ×2; neighbours 5 F at 1.85–2.00 Å
Li ×2; neighbours 5 F at 1.94–2.01 Å
Li ×2; neighbours 5 F at 1.88–2.04 Å
Li ×2; neighbours 6 F at 1.92–2.20 Å
Mn ×2; neighbours 6 F at 2.01–2.46 Å
Mn ×2; neighbours 7 F at 2.03–2.40 Å
Mn ×2; neighbours 7 F at 2.06–2.44 Å
Mn ×2; neighbours 6 F at 1.99–2.42 Å
F ×2; neighbours 2 Li at 1.90–2.00 Å, 2 Mn at 2.13–2.16 Å
F ×2; neighbours 1 Li at 1.97 Å, 2 Mn at 2.01–2.05 Å
F ×2; neighbours 1 Li at 2.01 Å, 3 Mn at 2.09–2.25 Å
F ×2; neighbours 2 Li at 1.91 Å, 2 Mn at 2.06–2.26 Å
F ×2; neighbours 2 Li at 1.88–1.97 Å, 2 Mn at 2.10–2.16 Å
F ×2; neighbours 3 Mn at 2.07–2.46 Å
F ×2; neighbours 4 Mn at 2.14–2.44 Å
F ×2; neighbours 3 Li at 1.93–2.04 Å, 1 Mn at 2.03 Å
F ×2; neighbours 3 Li at 1.85–2.00 Å, 1 Mn at 1.99 Å
F ×2; neighbours 3 Li at 1.93–2.20 Å, 2 Mn at 2.21–2.30 Å
F ×2; neighbours 2 Li at 2.04–2.11 Å, 2 Mn at 2.06–2.42 Å
F ×2; neighbours 2 Li at 1.94–1.98 Å, 2 Mn at 2.09–2.40 Å
Volume 53.4 Å³ per formula unit, formation energy -345 kcal/mol